Crystal structures (computed, from a machine-learned potential, ±0.7 kcal/mol per atom)

Na2CuP4O12
Space group C2/c (No. 15), 76 atoms in the conventional cell
Cell: a = 9.379 Å, b = 13.341 Å, c = 7.696 Å, β = 95.75 °
Na ×8 at 0.1740 0.3577 0.6962; neighbours 5 O at 2.25–2.54 Å
Cu ×4 at 0.0000 0.1382 0.2500; neighbours 4 O at 1.94–1.96 Å
P ×8 at 0.3626 0.5731 0.8252; neighbours 4 O at 1.47–1.60 Å
P ×8 at 0.1045 0.3449 0.1239; neighbours 4 O at 1.47–1.60 Å
O ×8 at 0.6217 0.5381 0.1577; neighbours 1 P at 1.49 Å, 1 Cu at 1.94 Å, 1 Na at 2.54 Å
O ×4 at 0.0000 0.1201 0.7500; neighbours 2 P at 1.59 Å
O ×8 at 0.3294 0.6323 0.9777; neighbours 1 P at 1.47 Å, 1 Na at 2.34 Å
O ×4 at 0.0000 0.3960 0.2500; neighbours 2 P at 1.60 Å
O ×8 at 0.8645 0.7603 0.8149; neighbours 1 P at 1.50 Å, 1 Cu at 1.96 Å, 1 Na at 2.32 Å
O ×8 at 0.2441 0.5892 0.6635; neighbours 2 P at 1.58–1.60 Å
O ×8 at 0.0496 0.6377 0.4406; neighbours 1 P at 1.47 Å, 2 Na at 2.25–2.31 Å
Volume 239.5 Å³ per formula unit, formation energy -1027 kcal/mol

---

NaCuP3O9
Space group P-1 (No. 2), 56 atoms in the conventional cell
Cell: a = 9.474 Å, b = 9.560 Å, c = 9.623 Å, α = 106.09 °, β = 106.64 °, γ = 110.95 °
Na ×2 at 0.9409 0.3443 0.5050; neighbours 5 O at 2.14–2.27 Å
Na ×2 at 0.1744 0.3879 0.3092; neighbours 6 O at 2.25–2.75 Å
Cu ×2 at 0.2313 0.7490 0.2761; neighbours 6 O at 1.94–2.39 Å
Cu ×2 at 0.2921 0.1018 0.2134; neighbours 6 O at 1.92–2.47 Å
P ×2 at 0.9174 0.8209 0.0821; neighbours 4 O at 1.48–1.60 Å
P ×2 at 0.8493 0.4933 0.0968; neighbours 4 O at 1.47–1.58 Å
P ×2 at 0.6035 0.9943 0.3526; neighbours 4 O at 1.49–1.57 Å
P ×2 at 0.7832 0.0479 0.1520; neighbours 4 O at 1.47–1.61 Å
P ×2 at 0.6520 0.4298 0.2860; neighbours 4 O at 1.47–1.60 Å
P ×2 at 0.5751 0.6999 0.4103; neighbours 4 O at 1.48–1.59 Å
O ×2 at 0.2814 0.9712 0.0149; neighbours 1 P at 1.48 Å, 1 Cu at 1.92 Å
O ×2 at 0.8219 0.6407 0.0734; neighbours 2 P at 1.58 Å
O ×2 at 0.8255 0.9025 0.1634; neighbours 2 P at 1.59 Å
O ×2 at 0.6287 0.0022 0.1998; neighbours 2 P at 1.57–1.61 Å
O ×2 at 0.6995 0.4080 0.1377; neighbours 2 P at 1.58–1.60 Å
O ×2 at 0.1794 0.6296 0.0539; neighbours 1 P at 1.47 Å, 1 Cu at 1.94 Å
O ×2 at 0.0983 0.9018 0.1965; neighbours 1 P at 1.50 Å, 2 Cu at 2.05–2.39 Å
O ×2 at 0.4254 0.9497 0.3177; neighbours 1 P at 1.49 Å, 2 Cu at 1.96–2.47 Å
O ×2 at 0.6427 0.8505 0.3651; neighbours 2 P at 1.57 Å
O ×2 at 0.6197 0.5843 0.2971; neighbours 2 P at 1.59 Å
O ×2 at 0.9227 0.2086 0.2768; neighbours 1 P at 1.47 Å, 2 Na at 2.14–2.25 Å
O ×2 at 0.1257 0.1903 0.0822; neighbours 1 P at 1.48 Å, 1 Na at 2.25 Å, 1 Cu at 2.28 Å
O ×2 at 0.4949 0.2820 0.2364; neighbours 1 P at 1.47 Å, 1 Cu at 1.97 Å
O ×2 at 0.7997 0.4803 0.4330; neighbours 1 P at 1.48 Å, 3 Na at 2.21–2.35 Å
O ×2 at 0.3921 0.6289 0.3568; neighbours 1 P at 1.48 Å, 1 Na at 2.29 Å, 1 Cu at 2.30 Å
O ×2 at 0.0146 0.5659 0.2387; neighbours 1 P at 1.51 Å, 1 Cu at 2.02 Å, 2 Na at 2.23–2.75 Å
O ×2 at 0.6851 0.7507 0.5813; neighbours 1 P at 1.50 Å, 1 Cu at 1.98 Å, 1 Na at 2.42 Å
O ×2 at 0.2682 0.8510 0.5015; neighbours 1 P at 1.49 Å, 1 Cu at 1.98 Å, 1 Na at 2.15 Å
Volume 176.5 Å³ per formula unit, formation energy -728 kcal/mol

---

NaCuPO4
Space group P2_1/c (No. 14), 28 atoms in the conventional cell
Cell: a = 4.990 Å, b = 8.823 Å, c = 7.981 Å, β = 120.91 °
Na ×4 at 0.1590 0.3558 0.1999; neighbours 8 O at 2.32–2.76 Å
Cu ×2 at 0.0000 0.0000 0.0000; neighbours 6 O at 1.96–2.39 Å
Cu ×2 at 0.5000 0.5000 0.0000; neighbours 4 O at 1.91–1.98 Å
P ×4 at 0.6568 0.3232 0.7021; neighbours 4 O at 1.53–1.55 Å
O ×4 at 0.3354 0.3659 0.5315; neighbours 1 P at 1.53 Å, 1 Cu at 1.96 Å, 2 Na at 2.32–2.76 Å
O ×4 at 0.9309 0.3770 0.6818; neighbours 1 P at 1.53 Å, 1 Cu at 1.98 Å, 2 Na at 2.32–2.66 Å
O ×4 at 0.2887 0.6081 0.1057; neighbours 1 P at 1.54 Å, 1 Cu at 1.91 Å, 2 Na at 2.33–2.54 Å
O ×4 at 0.6620 0.3525 0.2180; neighbours 1 P at 1.55 Å, 2 Cu at 1.98–2.39 Å, 2 Na at 2.44–2.56 Å
Volume 75.4 Å³ per formula unit, formation energy -340 kcal/mol